# Relaxed crystal structures (computed, ±0.03 eV/atom)

Bi2Te
Space group Cc (No. 9), 12 atoms in the conventional cell
Cell: a = 10.861 Å, b = 6.606 Å, c = 7.836 Å, β = 133.69 °
Bi ×4 at 0.1344 0.3059 0.7435; neighbours 2 Te at 2.98–3.43 Å, 4 Bi at 3.10–3.48 Å
Bi ×4 at 0.8454 0.5685 0.2155; neighbours 2 Te at 2.98–3.41 Å, 4 Bi at 3.10–3.48 Å
Te ×4 at 0.3955 0.3718 0.5411; neighbours 4 Bi at 2.98–3.43 Å
Volume 101.6 Å³ per formula unit, formation energy -0.034 eV/atom

Bi2Te3
Space group R-3m (No. 166), 15 atoms in the conventional cell
Cell: a = 4.379 Å, c = 30.295 Å
Bi ×6 at 0.0000 0.0000 0.6000; neighbours 6 Te at 3.06–3.24 Å
Te ×6 at 0.3333 0.6667 0.4571; neighbours 3 Bi at 3.06 Å
Te ×3 at 0.3333 0.6667 0.6667; neighbours 6 Bi at 3.24 Å
Volume 167.7 Å³ per formula unit, formation energy -0.172 eV/atom